## Crystal structures (calculated, from a machine-learned potential, ±1.2 kcal/mol per atom)

### UTe2
Space group P4/nmm (No. 129), 6 atoms in the conventional cell, origin choice 2
Cell: a = 4.456 Å, c = 8.802 Å
U ×2 at 0.2500 0.2500 0.7328; neighbours 9 Te at 3.22–3.27 Å, 4 U at 4.46 Å
Te ×2 at 0.2500 0.2500 0.3667; neighbours 5 U at 3.22–3.27 Å
Te ×2 at 0.7500 0.2500 0.0000; neighbours 4 Te at 3.15 Å, 4 U at 3.24 Å
Volume 87.4 Å³ per formula unit, formation energy −70 kcal/mol
Same arrangement of atoms: DyTe2, TmTe2, YTe2, TbTe2

### KYbO2
Space group R-3m (No. 166), 12 atoms in the conventional cell
Cell: a = 3.391 Å, c = 18.408 Å
K ×3 at 0.0000 0.0000 0.0000; neighbours 6 O at 2.75 Å
Yb ×3 at 0.6667 0.3333 0.8333; neighbours 6 O at 2.26 Å
O ×6 at 0.3333 0.6667 0.8948; neighbours 3 Yb at 2.26 Å, 3 K at 2.75 Å
Volume 61.1 Å³ per formula unit, formation energy −272 kcal/mol
Same arrangement of atoms: Gd2CCl, KTmO2, Ca2NBr, RbPrO2

### RbCuCl3
Space group Pbcn (No. 60), 20 atoms in the conventional cell
Cell: a = 6.930 Å, b = 11.673 Å, c = 6.132 Å
Rb ×4 at 0.0000 0.3373 0.2500; neighbours 12 Cl at 3.35–3.97 Å
Cu ×4 at 0.5000 0.5000 0.5000; neighbours 6 Cl at 2.28–2.74 Å
Cl ×4 at 0.0000 0.1514 0.7500; neighbours 2 Cu at 2.34 Å, 4 Rb at 3.47–3.76 Å
Cl ×8 at 0.2556 0.4145 0.6893; neighbours 2 Cu at 2.28–2.74 Å, 4 Rb at 3.35–3.97 Å
Volume 124.0 Å³ per formula unit, formation energy −160 kcal/mol

### MgTa3
Space group Cmcm (No. 63), 16 atoms in the conventional cell
Cell: a = 6.260 Å, b = 9.753 Å, c = 4.746 Å
Mg ×4 at 0.5000 0.6616 0.7500; neighbours 12 Ta at 2.85–3.14 Å
Ta ×8 at 0.2588 0.4015 0.7500; neighbours 10 Ta at 2.81–3.79 Å, 4 Mg at 2.85–2.95 Å
Ta ×4 at 0.5000 0.1363 0.7500; neighbours 10 Ta at 2.81–3.56 Å, 4 Mg at 3.08–3.14 Å
Volume 72.4 Å³ per formula unit, formation energy 23 kcal/mol